# Crystal structures (computed, ±0.7 kcal/mol per atom)

### MoWTe2Se2
Space group P-3m1 (No. 164), 12 atoms in the conventional cell
Cell: a = 3.386 Å, c = 37.049 Å
Te ×2 at 0.3333 0.6667 0.9540; neighbours 3 Mo at 2.69 Å
Te ×2 at 0.6667 0.3333 0.1460; neighbours 3 Mo at 2.69 Å
Mo ×2 at 0.3333 0.6667 0.0960; neighbours 6 Te at 2.69 Å, 6 Mo at 3.39 Å
W ×2 at 0.3333 0.6667 0.7215; neighbours 6 Se at 2.55 Å
Se ×2 at 0.3333 0.6667 0.3226; neighbours 3 W at 2.55 Å
Se ×2 at 0.6667 0.3333 0.7656; neighbours 3 W at 2.55 Å
Volume 183.9 Å³ per formula unit, formation energy -60 kcal/mol

### Mo3WTe6Se2
Space group P3m1 (No. 156), 12 atoms in the conventional cell
Cell: a = 3.451 Å, c = 36.449 Å
Te ×1 at 0.6667 0.3333 0.3372; neighbours 3 Mo at 2.70 Å
Te ×1 at 0.6667 0.3333 0.7024; neighbours 3 W at 2.70 Å
Te ×1 at 0.0000 0.0000 0.0442; neighbours 3 Mo at 2.70 Å
Te ×1 at 0.0000 0.0000 0.1444; neighbours 3 Mo at 2.70 Å
Te ×1 at 0.6667 0.3333 0.2370; neighbours 3 Mo at 2.70 Å
Te ×1 at 0.6667 0.3333 0.6020; neighbours 3 W at 2.71 Å
Mo ×1 at 0.6667 0.3333 0.0942; neighbours 6 Te at 2.70 Å, 6 Mo at 3.45 Å
Mo ×1 at 0.6667 0.3333 0.4693; neighbours 6 Se at 2.56 Å
Mo ×1 at 0.0000 0.0000 0.2871; neighbours 6 Te at 2.70 Å, 6 Mo at 3.45 Å
W ×1 at 0.0000 0.0000 0.6523; neighbours 6 Te at 2.70 Å, 6 W at 3.45 Å
Se ×1 at 0.0000 0.0000 0.4251; neighbours 3 Mo at 2.56 Å
Se ×1 at 0.0000 0.0000 0.5134; neighbours 3 Mo at 2.56 Å
Volume 376.0 Å³ per formula unit, formation energy -97 kcal/mol

### MoW3Te4Se4
Space group P3m1 (No. 156), 12 atoms in the conventional cell
Cell: a = 3.388 Å, c = 37.073 Å
Te ×1 at 0.6667 0.3333 0.3296; neighbours 3 Mo at 2.69 Å
Te ×1 at 0.0000 0.0000 0.4216; neighbours 3 W at 2.70 Å
Te ×1 at 0.0000 0.0000 0.5219; neighbours 3 W at 2.70 Å
Te ×1 at 0.6667 0.3333 0.2297; neighbours 3 Mo at 2.69 Å
Mo ×1 at 0.0000 0.0000 0.2797; neighbours 6 Te at 2.69 Å, 6 Mo at 3.39 Å
W ×1 at 0.6667 0.3333 0.0972; neighbours 6 Se at 2.55 Å
W ×1 at 0.6667 0.3333 0.4718; neighbours 6 Te at 2.70 Å, 6 W at 3.39 Å
W ×1 at 0.0000 0.0000 0.6543; neighbours 6 Se at 2.55 Å
Se ×1 at 0.6667 0.3333 0.6983; neighbours 3 W at 2.55 Å
Se ×1 at 0.0000 0.0000 0.0532; neighbours 3 W at 2.55 Å
Se ×1 at 0.0000 0.0000 0.1413; neighbours 3 W at 2.55 Å
Se ×1 at 0.6667 0.3333 0.6101; neighbours 3 W at 2.55 Å
Volume 368.4 Å³ per formula unit, formation energy -106 kcal/mol

### Mo3WTe6Se2
Space group P3m1 (No. 156), 12 atoms in the conventional cell
Cell: a = 3.448 Å, c = 37.227 Å
Te ×1 at 0.6667 0.3333 0.3278; neighbours 3 W at 2.71 Å
Te ×1 at 0.6667 0.3333 0.7060; neighbours 3 Mo at 2.70 Å
Te ×1 at 0.0000 0.0000 0.4188; neighbours 3 Mo at 2.70 Å
Te ×1 at 0.0000 0.0000 0.5171; neighbours 3 Mo at 2.70 Å
Te ×1 at 0.6667 0.3333 0.2293; neighbours 3 W at 2.71 Å
Te ×1 at 0.6667 0.3333 0.6078; neighbours 3 Mo at 2.70 Å
Mo ×1 at 0.6667 0.3333 0.0995; neighbours 6 Se at 2.56 Å
Mo ×1 at 0.6667 0.3333 0.4679; neighbours 6 Te at 2.70 Å, 6 Mo at 3.45 Å
Mo ×1 at 0.0000 0.0000 0.6570; neighbours 6 Te at 2.70 Å, 6 Mo at 3.45 Å
W ×1 at 0.0000 0.0000 0.2786; neighbours 6 Te at 2.71 Å, 6 W at 3.45 Å
Se ×1 at 0.0000 0.0000 0.0562; neighbours 3 Mo at 2.56 Å
Se ×1 at 0.0000 0.0000 0.1428; neighbours 3 Mo at 2.56 Å
Volume 383.4 Å³ per formula unit, formation energy -97 kcal/mol

### MoW3Te4Se4
Space group P3m1 (No. 156), 12 atoms in the conventional cell
Cell: a = 3.391 Å, c = 37.026 Å
Te ×1 at 0.6667 0.3333 0.3294; neighbours 3 W at 2.70 Å
Te ×1 at 0.0000 0.0000 0.4216; neighbours 3 W at 2.70 Å
Te ×1 at 0.0000 0.0000 0.5219; neighbours 3 W at 2.70 Å
Te ×1 at 0.6667 0.3333 0.2291; neighbours 3 W at 2.70 Å
Mo ×1 at 0.6667 0.3333 0.0976; neighbours 6 Se at 2.55 Å
W ×1 at 0.6667 0.3333 0.4718; neighbours 6 Te at 2.70 Å, 6 W at 3.39 Å
W ×1 at 0.0000 0.0000 0.2793; neighbours 6 Te at 2.70 Å, 6 W at 3.39 Å
W ×1 at 0.0000 0.0000 0.6543; neighbours 6 Se at 2.55 Å
Se ×1 at 0.6667 0.3333 0.6983; neighbours 3 W at 2.55 Å
Se ×1 at 0.0000 0.0000 0.0536; neighbours 3 Mo at 2.55 Å
Se ×1 at 0.0000 0.0000 0.1416; neighbours 3 Mo at 2.55 Å
Se ×1 at 0.6667 0.3333 0.6102; neighbours 3 W at 2.55 Å
Volume 368.6 Å³ per formula unit, formation energy -101 kcal/mol

### Mo3WTe4Se4
Space group P3m1 (No. 156), 12 atoms in the conventional cell
Cell: a = 3.388 Å, c = 35.546 Å
Te ×1 at 0.6667 0.3333 0.7071; neighbours 3 Mo at 2.69 Å
Te ×1 at 0.0000 0.0000 0.0450; neighbours 3 Mo at 2.69 Å
Te ×1 at 0.0000 0.0000 0.1491; neighbours 3 Mo at 2.69 Å
Te ×1 at 0.6667 0.3333 0.6030; neighbours 3 Mo at 2.69 Å
Mo ×1 at 0.6667 0.3333 0.0970; neighbours 6 Te at 2.69 Å, 6 Mo at 3.39 Å
Mo ×1 at 0.0000 0.0000 0.2859; neighbours 6 Se at 2.55 Å
Mo ×1 at 0.0000 0.0000 0.6551; neighbours 6 Te at 2.69 Å, 6 Mo at 3.39 Å
W ×1 at 0.6667 0.3333 0.4649; neighbours 6 Se at 2.55 Å
Se ×1 at 0.6667 0.3333 0.3318; neighbours 3 Mo at 2.55 Å
Se ×1 at 0.0000 0.0000 0.4190; neighbours 3 W at 2.55 Å
Se ×1 at 0.0000 0.0000 0.5109; neighbours 3 W at 2.55 Å
Se ×1 at 0.6667 0.3333 0.2401; neighbours 3 Mo at 2.55 Å
Volume 353.4 Å³ per formula unit, formation energy -129 kcal/mol

### MoWTe2Se2
Space group P3m1 (No. 156), 12 atoms in the conventional cell
Cell: a = 3.390 Å, c = 36.319 Å
Te ×1 at 0.3333 0.6667 0.3335; neighbours 3 W at 2.70 Å
Te ×1 at 0.3333 0.6667 0.7054; neighbours 3 Mo at 2.69 Å
Te ×1 at 0.3333 0.6667 0.2313; neighbours 3 W at 2.70 Å
Te ×1 at 0.3333 0.6667 0.6036; neighbours 3 Mo at 2.69 Å
Mo ×1 at 0.3333 0.6667 0.0973; neighbours 6 Se at 2.55 Å
Mo ×1 at 0.6667 0.3333 0.6546; neighbours 6 Te at 2.69 Å, 6 Mo at 3.39 Å
W ×1 at 0.3333 0.6667 0.4686; neighbours 6 Se at 2.55 Å
W ×1 at 0.6667 0.3333 0.2824; neighbours 6 Te at 2.70 Å, 6 W at 3.39 Å
Se ×1 at 0.6667 0.3333 0.0525; neighbours 3 Mo at 2.55 Å
Se ×1 at 0.6667 0.3333 0.4237; neighbours 3 W at 2.55 Å
Se ×1 at 0.6667 0.3333 0.1422; neighbours 3 Mo at 2.55 Å
Se ×1 at 0.6667 0.3333 0.5136; neighbours 3 W at 2.55 Å
Volume 180.8 Å³ per formula unit, formation energy -57 kcal/mol

### Mo2WTe2Se4
Space group P-6m2 (No. 187), 9 atoms in the conventional cell
Cell: a = 3.353 Å, c = 29.695 Å
Te ×2 at 0.0000 0.0000 0.5630; neighbours 3 W at 2.69 Å
Mo ×2 at 0.0000 0.0000 0.2724; neighbours 6 Se at 2.54 Å
W ×1 at 0.3333 0.6667 0.5000; neighbours 6 Te at 2.69 Å, 6 W at 3.35 Å
Se ×2 at 0.3333 0.6667 0.2172; neighbours 3 Mo at 2.54 Å
Se ×2 at 0.3333 0.6667 0.6723; neighbours 3 Mo at 2.54 Å
Volume 289.1 Å³ per formula unit, formation energy -103 kcal/mol